Relaxed crystal structure (calculated, ±1.2 kcal/mol per atom)

### YbPdGe
Space group C2/m (No. 12), 12 atoms in the conventional cell
Cell: a = 10.284 Å, b = 4.336 Å, c = 6.943 Å, β = 132.39 °
Yb ×4 at 0.9482 0.5000 0.2079; neighbours 6 Ge at 3.01–3.23 Å, 6 Pd at 3.03–3.16 Å, 6 Yb at 3.43–4.34 Å
Ge ×4 at 0.8398 0.0000 0.7815; neighbours 3 Pd at 2.49–2.64 Å, 1 Ge at 2.57 Å, 6 Yb at 3.01–3.23 Å
Pd ×4 at 0.6789 0.5000 0.6176; neighbours 3 Ge at 2.49–2.64 Å, 1 Pd at 2.85 Å, 6 Yb at 3.03–3.16 Å
Volume 57.2 Å³ per formula unit, formation energy −55 kcal/mol

---

Relaxed crystal structures

Pr2PtGe6
Space group Amm2 (No. 38), 18 atoms in the conventional cell
Cell: a = 4.152 Å, b = 4.076 Å, c = 22.070 Å
Pr ×2 at 0.5000 0.5000 0.7210; neighbours 10 Ge at 3.07–3.22 Å, 6 Pr at 4.08–4.16 Å
Pr ×2 at 0.5000 0.0000 0.8855; neighbours 10 Ge at 3.13–3.38 Å, 4 Pt at 3.18 Å, 6 Pr at 4.08–4.16 Å
Ge ×2 at 0.5000 0.0000 0.5049; neighbours 1 Ge at 2.46 Å, 2 Pt at 2.48 Å, 2 Pr at 3.33 Å
Ge ×2 at 0.5000 0.0000 0.6165; neighbours 1 Ge at 2.46 Å, 2 Pr at 3.08 Å
Ge ×2 at 0.0000 0.5000 0.5062; neighbours 1 Ge at 2.46 Å, 2 Pt at 2.47 Å, 2 Pr at 3.38 Å
Ge ×2 at 0.0000 0.5000 0.6178; neighbours 1 Ge at 2.46 Å, 2 Pr at 3.08 Å
Ge ×2 at 0.0000 0.5000 0.8327; neighbours 1 Pt at 2.44 Å, 2 Ge at 2.53 Å, 6 Pr at 3.13–3.22 Å
Ge ×2 at 0.0000 0.0000 0.7650; neighbours 2 Ge at 2.53 Å, 6 Pr at 3.07–3.37 Å
Pt ×2 at 0.0000 0.5000 0.9432; neighbours 5 Ge at 2.44–2.48 Å, 4 Pr at 3.18 Å
Volume 186.8 Å³ per formula unit, formation energy −130 kcal/mol

PrPt4Ge12
Space group Im-3 (No. 204), 34 atoms in the conventional cell
Cell: a = 8.583 Å
Pr ×2 at 0.5000 0.5000 0.5000; neighbours 12 Ge at 3.31 Å, 8 Pt at 3.72 Å
Ge ×24 at 0.3486 0.5000 0.8542; neighbours 2 Pt at 2.47 Å, 2 Ge at 2.50–2.60 Å, 1 Pr at 3.31 Å
Pt ×8 at 0.2500 0.2500 0.7500; neighbours 6 Ge at 2.47 Å, 2 Pr at 3.72 Å
Volume 316.1 Å³ per formula unit, formation energy −154 kcal/mol

PrRh6Ge4
Space group P-6m2 (No. 187), 11 atoms in the conventional cell
Cell: a = 7.118 Å, c = 3.838 Å
Pr ×1 at 0.6667 0.3333 0.5000; neighbours 6 Ge at 3.11 Å, 12 Rh at 3.13–3.58 Å, 2 Pr at 3.84 Å
Ge ×1 at 0.0000 0.0000 0.5000; neighbours 9 Rh at 2.47–2.52 Å
Ge ×3 at 0.4683 0.5317 0.0000; neighbours 6 Rh at 2.46–2.53 Å, 2 Pr at 3.11 Å
Rh ×3 at 0.2000 0.8000 0.5000; neighbours 5 Ge at 2.47–2.53 Å, 6 Rh at 2.85–2.90 Å, 2 Pr at 3.58 Å
Rh ×3 at 0.8671 0.1329 0.0000; neighbours 4 Ge at 2.46–2.52 Å, 6 Rh at 2.84–2.90 Å, 2 Pr at 3.13 Å
Volume 168.4 Å³ per formula unit, formation energy −204 kcal/mol

PrRh2Ge2
Space group I4/mmm (No. 139), 10 atoms in the conventional cell
Cell: a = 4.134 Å, c = 10.368 Å
Pr ×2 at 0.5000 0.5000 0.5000; neighbours 10 Ge at 3.20–3.89 Å, 8 Rh at 3.32 Å, 4 Pr at 4.13 Å
Ge ×4 at 0.5000 0.5000 0.1244; neighbours 4 Rh at 2.44 Å, 1 Ge at 2.58 Å, 5 Pr at 3.20–3.89 Å
Rh ×4 at 0.0000 0.5000 0.2500; neighbours 4 Ge at 2.44 Å, 4 Rh at 2.92 Å, 4 Pr at 3.32 Å
Volume 88.6 Å³ per formula unit, formation energy −114 kcal/mol